# Relaxed crystal structures (calculated, ±0.7 kcal/mol per atom)

Cd2TeSe
Space group P3m1 (No. 156), 4 atoms in the conventional cell
Cell: a = 4.430 Å, c = 7.246 Å
Cd ×1 at 0.6667 0.3333 0.4835; neighbours 1 Se at 2.63 Å, 3 Te at 2.76 Å
Cd ×1 at 0.0000 0.0000 0.0153; neighbours 3 Se at 2.67 Å, 1 Te at 2.81 Å
Te ×1 at 0.0000 0.0000 0.6282; neighbours 4 Cd at 2.76–2.81 Å
Se ×1 at 0.6667 0.3333 0.1210; neighbours 4 Cd at 2.63–2.67 Å
Volume 123.1 Å³ per formula unit, formation energy −57 kcal/mol
Same arrangement of atoms: Li2IBr, B2CN, MgZnO2, CuInS2

---

Cd4TeSe3
Space group Pmm2 (No. 25), 8 atoms in the conventional cell
Cell: a = 4.364 Å, b = 8.734 Å, c = 6.142 Å
Cd ×2 at 0.5000 0.2384 0.0089; neighbours 3 Se at 2.62–2.64 Å, 1 Te at 2.78 Å
Cd ×1 at 0.0000 0.0000 0.5088; neighbours 4 Se at 2.63 Å
Cd ×1 at 0.0000 0.5000 0.4726; neighbours 2 Se at 2.64 Å, 2 Te at 2.77 Å
Te ×1 at 0.5000 0.5000 0.7509; neighbours 4 Cd at 2.77 Å
Se ×2 at 0.0000 0.2419 0.2503; neighbours 4 Cd at 2.64 Å
Se ×1 at 0.5000 0.0000 0.7493; neighbours 4 Cd at 2.62 Å
Volume 234.1 Å³ per formula unit, formation energy −127 kcal/mol

---

ZnCdTeSe
Space group R3m (No. 160), 12 atoms in the conventional cell
Cell: a = 4.268 Å, c = 21.291 Å
Zn ×3 at 0.3333 0.6667 0.0364; neighbours 3 Se at 2.55 Å, 1 Te at 2.63 Å
Cd ×3 at 0.6667 0.3333 0.2156; neighbours 1 Se at 2.61 Å, 3 Te at 2.74 Å
Te ×3 at 0.3333 0.6667 0.1598; neighbours 1 Zn at 2.63 Å, 3 Cd at 2.74 Å
Se ×3 at 0.0000 0.0000 0.0049; neighbours 3 Zn at 2.55 Å, 1 Cd at 2.61 Å
Volume 111.9 Å³ per formula unit, formation energy −58 kcal/mol
Same arrangement of atoms: ZnGaPSe, ZnGaPS, CdAlSbTe, ZnGaAsSe

---

CdTm4Se7
Space group Cm (No. 8), 24 atoms in the conventional cell
Cell: a = 13.036 Å, b = 3.920 Å, c = 11.918 Å, β = 105.79 °
Tm ×2 at 0.2995 0.0000 0.1902; neighbours 7 Se at 2.82–3.06 Å
Tm ×2 at 0.1838 0.5000 0.7897; neighbours 8 Se at 2.77–3.21 Å
Tm ×2 at 0.4938 0.5000 0.0032; neighbours 6 Se at 2.74–2.82 Å
Tm ×2 at 0.3888 0.5000 0.5706; neighbours 6 Se at 2.76–2.83 Å
Cd ×2 at 0.1182 0.0000 0.4209; neighbours 6 Se at 2.69–2.85 Å
Se ×2 at 0.2641 0.0000 0.6444; neighbours 1 Cd at 2.82 Å, 4 Tm at 2.83–2.99 Å
Se ×2 at 0.2457 0.5000 0.3489; neighbours 3 Tm at 2.79–2.94 Å, 2 Cd at 2.85 Å
Se ×2 at 0.1550 0.5000 0.0455; neighbours 5 Tm at 2.82–3.17 Å
Se ×2 at 0.3336 0.0000 0.9457; neighbours 5 Tm at 2.81–3.06 Å
Se ×2 at 0.4601 0.5000 0.2207; neighbours 1 Cd at 2.69 Å, 3 Tm at 2.74–2.82 Å
Se ×2 at 0.0334 0.0000 0.7888; neighbours 4 Tm at 2.74–2.77 Å
Se ×2 at 0.0241 0.5000 0.5314; neighbours 3 Tm at 2.76–3.21 Å, 2 Cd at 2.82 Å
Volume 293.0 Å³ per formula unit, formation energy −517 kcal/mol

---

CdY2Se4
Space group Fd-3m (No. 227), 56 atoms in the conventional cell, origin choice 2
Cell: a = 11.629 Å
Y ×16 at 0.5000 0.7500 0.7500; neighbours 6 Se at 2.84 Å
Cd ×8 at 0.1250 0.6250 0.6250; neighbours 4 Se at 2.64 Å
Se ×32 at 0.2561 0.4939 0.4939; neighbours 1 Cd at 2.64 Å, 3 Y at 2.84 Å
Volume 196.6 Å³ per formula unit, formation energy −288 kcal/mol
Same arrangement of atoms: CaGd2O4, CuCr2S4, Cr2VO4, ZnIr2O4

---

Zn3CdSe4
Space group P-43m (No. 215), 8 atoms in the conventional cell
Cell: a = 5.752 Å
Zn ×3 at 0.0000 0.5000 0.5000; neighbours 4 Se at 2.46 Å
Cd ×1 at 0.0000 0.0000 0.0000; neighbours 4 Se at 2.60 Å
Se ×4 at 0.7395 0.7395 0.2605; neighbours 3 Zn at 2.46 Å, 1 Cd at 2.60 Å
Volume 190.3 Å³ per formula unit, formation energy −160 kcal/mol
Same arrangement of atoms: Al3GaN4, CdHg3Te4, Al3BN4, AlGa3N4